# Crystal structures (computed, ±0.03 eV per atom)

Ba4Cu6Pr2O15
Space group Fmmm (No. 69), 108 atoms in the conventional cell
Cell: a = 7.777 Å, b = 7.805 Å, c = 23.077 Å
Ba ×16 at 0.0000 0.7591 0.4126; neighbours 11 O at 2.71–3.09 Å
Pr ×8 at 0.0000 0.7500 0.2500; neighbours 8 O at 2.41–2.46 Å
Cu ×8 at 0.7559 0.0000 0.5000; neighbours 5 O at 1.86–1.95 Å
Cu ×16 at 0.2517 0.0000 0.3259; neighbours 5 O at 1.96–2.18 Å
O ×16 at 0.2691 0.0000 0.4200; neighbours 2 Cu at 1.86–2.18 Å, 4 Ba at 2.71–2.82 Å
O ×8 at 0.5000 0.0000 0.3115; neighbours 2 Cu at 1.96 Å, 2 Pr at 2.41 Å, 2 Ba at 3.09 Å
O ×8 at 0.0000 0.0000 0.3149; neighbours 2 Cu at 1.97 Å, 2 Pr at 2.46 Å, 2 Ba at 2.94 Å
O ×16 at 0.7500 0.7500 0.3130; neighbours 2 Cu at 1.97 Å, 2 Pr at 2.43 Å, 2 Ba at 3.01 Å
O ×4 at 0.0000 0.0000 0.5000; neighbours 2 Cu at 1.90 Å, 4 Ba at 2.76 Å
O ×8 at 0.2500 0.7500 0.0000; neighbours 2 Cu at 1.95 Å, 4 Ba at 2.80 Å
Volume 350.2 Å³ per formula unit, formation energy -53.28 eV per formula unit

Ba2Cu4PrO8
Space group Cmmm (No. 65), 30 atoms in the conventional cell
Cell: a = 3.881 Å, b = 27.184 Å, c = 3.871 Å
Ba ×4 at 0.0000 0.3636 0.0000; neighbours 10 O at 2.75–2.94 Å
Pr ×2 at 0.5000 0.0000 0.0000; neighbours 8 O at 2.45 Å
Cu ×4 at 0.5000 0.4359 0.5000; neighbours 5 O at 1.95–2.23 Å
Cu ×4 at 0.5000 0.2867 0.5000; neighbours 4 O at 1.83–1.94 Å
O ×4 at 0.0000 0.2821 0.5000; neighbours 3 Cu at 1.87–1.94 Å, 2 Ba at 2.94 Å
O ×4 at 0.0000 0.4450 0.5000; neighbours 2 Cu at 1.96 Å, 2 Pr at 2.45 Å, 2 Ba at 2.94 Å
O ×4 at 0.5000 0.4448 0.0000; neighbours 2 Cu at 1.95 Å, 2 Pr at 2.45 Å, 2 Ba at 2.94 Å
O ×4 at 0.5000 0.3540 0.5000; neighbours 2 Cu at 1.83–2.23 Å, 4 Ba at 2.75 Å
Volume 204.2 Å³ per formula unit, formation energy -28.82 eV per formula unit

Ba2Cu3PrO6
Space group P4/mmm (No. 123), 12 atoms in the conventional cell
Cell: a = 3.882 Å, c = 11.834 Å
Ba ×2 at 0.0000 0.0000 0.1928; neighbours 8 O at 2.79–2.87 Å
Pr ×1 at 0.0000 0.0000 0.5000; neighbours 8 O at 2.46 Å
Cu ×2 at 0.5000 0.5000 0.3543; neighbours 5 O at 1.95–2.39 Å
Cu ×1 at 0.5000 0.5000 0.0000; neighbours 2 O at 1.81 Å
O ×4 at 0.5000 0.0000 0.3720; neighbours 2 Cu at 1.95 Å, 2 Pr at 2.46 Å, 2 Ba at 2.87 Å
O ×2 at 0.5000 0.5000 0.1526; neighbours 2 Cu at 1.81–2.39 Å, 4 Ba at 2.79 Å
Volume 178.4 Å³ per formula unit, formation energy -26.17 eV per formula unit

BaCuPr2O5
Space group P4/mbm (No. 127), 18 atoms in the conventional cell
Cell: a = 6.689 Å, c = 5.808 Å
Ba ×2 at 0.5000 0.5000 0.0000; neighbours 10 O at 2.90–2.94 Å
Pr ×4 at 0.3271 0.8271 0.5000; neighbours 8 O at 2.32–2.59 Å
Cu ×2 at 0.0000 0.5000 0.0000; neighbours 4 O at 1.93 Å
O ×8 at 0.1406 0.6406 0.2415; neighbours 1 Cu at 1.93 Å, 3 Pr at 2.32–2.59 Å, 2 Ba at 2.94 Å
O ×2 at 0.0000 0.0000 0.5000; neighbours 4 Pr at 2.47 Å, 2 Ba at 2.90 Å
Volume 129.9 Å³ per formula unit, formation energy -26.64 eV per formula unit


# Crystal structures (±0.03 eV/atom)

### Ba2Cu3PrO8
Space group P4/mmm (No. 123), 14 atoms in the conventional cell
Cell: a = 3.894 Å, c = 11.502 Å
Ba ×2 at 0.0000 0.0000 0.8326; neighbours 12 O at 2.74–3.11 Å
Pr ×1 at 0.0000 0.0000 0.5000; neighbours 8 O at 2.40 Å
Cu ×2 at 0.5000 0.5000 0.3470; neighbours 5 O at 1.98–2.07 Å
Cu ×1 at 0.5000 0.5000 0.0000; neighbours 6 O at 1.92–1.95 Å
O ×4 at 0.5000 0.0000 0.6223; neighbours 2 Cu at 1.98 Å, 2 Pr at 2.40 Å, 2 Ba at 3.11 Å
O ×2 at 0.5000 0.0000 0.0000; neighbours 2 Cu at 1.95 Å, 4 Ba at 2.74 Å
O ×2 at 0.5000 0.5000 0.1666; neighbours 2 Cu at 1.92–2.07 Å, 4 Ba at 2.75 Å
Volume 174.4 Å³ per formula unit, formation energy -1.882 eV/atom
Same arrangement of atoms: Ba2Co3YO8, Ba2Cu3LaO8, Ba2YCr3O8

### Ba2Cu3PrO7
Space group Pmmm (No. 47), 13 atoms in the conventional cell
Cell: a = 3.841 Å, b = 3.898 Å, c = 11.669 Å
Ba ×2 at 0.5000 0.0000 0.3196; neighbours 10 O at 2.75–2.97 Å
Pr ×1 at 0.5000 0.0000 0.0000; neighbours 8 O at 2.43–2.45 Å
Cu ×2 at 0.0000 0.5000 0.1508; neighbours 5 O at 1.94–2.23 Å
Cu ×1 at 0.0000 0.5000 0.5000; neighbours 4 O at 1.85–1.95 Å
O ×1 at 0.0000 0.0000 0.5000; neighbours 2 Cu at 1.95 Å, 4 Ba at 2.85 Å
O ×2 at 0.5000 0.5000 0.1276; neighbours 2 Cu at 1.94 Å, 2 Pr at 2.45 Å, 2 Ba at 2.97 Å
O ×2 at 0.0000 0.0000 0.1276; neighbours 2 Cu at 1.97 Å, 2 Pr at 2.43 Å, 2 Ba at 2.95 Å
O ×2 at 0.0000 0.5000 0.3418; neighbours 2 Cu at 1.85–2.23 Å, 4 Ba at 2.75 Å
Volume 174.7 Å³ per formula unit, formation energy -2.080 eV/atom